Crystal structures (computed, ±0.05 eV per atom)

V6SiGe
Space group Pm-3 (No. 200), 8 atoms in the conventional cell
Cell: a = 4.732 Å
V ×6 at 0.5000 0.0000 0.2552
Si ×1 at 0.5000 0.5000 0.5000
Ge ×1 at 0.0000 0.0000 0.0000
Volume 105.9 Å³ per formula unit, formation energy -3.26 eV per formula unit

MoWB
Space group Fmmm (No. 69), 24 atoms in the conventional cell
Cell: a = 4.729 Å, b = 7.821 Å, c = 7.877 Å
B ×8 at 0.2500 0.7500 0.7500
Mo ×8 at 0.5000 0.8297 0.5000
W ×8 at 0.0000 0.0000 0.6690
Volume 36.4 Å³ per formula unit, formation energy -0.88 eV per formula unit

Sr7Cu44As23
Space group Fm-3m (No. 225), 296 atoms in the conventional cell
Cell: a = 16.633 Å
Sr ×24 at 0.0000 0.0000 0.2566
Sr ×4 at 0.0000 0.0000 0.5000
Cu ×96 at 0.7542 0.6369 0.3631
Cu ×48 at 0.6822 0.6822 0.5000
Cu ×32 at 0.9124 0.9124 0.0876
As ×48 at 0.1719 0.1719 0.0000
As ×32 at 0.6098 0.6098 0.3902
As ×8 at 0.7500 0.7500 0.2500
As ×4 at 0.0000 0.0000 0.0000
Volume 1150.4 Å³ per formula unit, formation energy -25.36 eV per formula unit

NaSrTbNbO6
Space group F-43m (No. 216), 40 atoms in the conventional cell
Cell: a = 8.186 Å
Na ×4 at 0.5000 0.5000 0.5000
Sr ×4 at 0.0000 0.0000 0.0000
Tb ×4 at 0.2500 0.7500 0.7500
Nb ×4 at 0.2500 0.7500 0.2500
O ×24 at 0.2500 0.7500 0.0092
Volume 137.1 Å³ per formula unit, formation energy -29.86 eV per formula unit

SmZnAl
Space group C2/m (No. 12), 12 atoms in the conventional cell
Cell: a = 10.541 Å, b = 4.514 Å, c = 7.312 Å, β = 132.99 °
Sm ×4 at 0.4667 0.0000 0.7134
Al ×4 at 0.3356 0.5000 0.8838
Zn ×4 at 0.1645 0.0000 0.7126
Volume 63.6 Å³ per formula unit, formation energy -1.46 eV per formula unit

Cd9V4O19
Space group P1 (No. 1), 64 atoms in the conventional cell
Cell: a = 8.550 Å, b = 8.578 Å, c = 12.865 Å, α = 95.56 °, β = 102.55 °, γ = 108.46 °
V: neighbours 4 O at 1.66–1.77 Å
Cd: neighbours 5 to 6 O at 2.09–2.62 Å
O: neighbours 0 to 1 V at 1.66–1.77 Å, 1 to 4 Cd at 2.09–2.62 Å
Volume 429.8 Å³ per formula unit, formation energy -58.99 eV per formula unit